## Crystal structures (computed, machine-learned potential, ±0.07 eV/atom)

### Si6O13
Space group Pm (No. 6), 76 atoms in the conventional cell
Cell: a = 13.564 Å, b = 8.274 Å, c = 13.565 Å, β = 119.97 °
Si ×2 at 0.3326 0.3122 0.8686; neighbours 4 O at 1.60 Å
Si ×2 at 0.4460 0.8129 0.1125; neighbours 4 O at 1.60 Å
Si ×2 at 0.4643 0.6878 0.3327; neighbours 4 O at 1.60 Å
Si ×2 at 0.1124 0.8129 0.6666; neighbours 4 O at 1.60 Å
Si ×2 at 0.3340 0.1870 0.4465; neighbours 4 O at 1.60 Å
Si ×2 at 0.8684 0.3122 0.5361; neighbours 4 O at 1.60 Å
Si ×2 at 0.1319 0.3122 0.4644; neighbours 4 O at 1.60 Å
Si ×2 at 0.6663 0.1871 0.5541; neighbours 4 O at 1.60 Å
Si ×2 at 0.5358 0.6878 0.6680; neighbours 4 O at 1.60 Å
Si ×2 at 0.8879 0.8130 0.3342; neighbours 4 O at 1.60 Å
Si ×2 at 0.5541 0.8131 0.8883; neighbours 4 O at 1.60 Å
Si ×2 at 0.6678 0.3122 0.1321; neighbours 4 O at 1.60 Å
O ×2 at 0.5795 0.2185 0.1587; neighbours 2 Si at 1.61 Å
O ×1 at 0.4174 0.0000 0.0787; neighbours 2 Si at 1.61 Å
O ×1 at 0.3302 0.5000 0.8378; neighbours 2 Si at 1.60 Å
O ×2 at 0.1586 0.7814 0.5794; neighbours 2 Si at 1.61 Å
O ×2 at 0.3708 0.2953 0.0011; neighbours 2 Si at 1.61 Å
O ×2 at 0.2085 0.2348 0.7930; neighbours 2 Si at 1.60 Å
O ×2 at 0.4156 0.7658 0.2088; neighbours 2 Si at 1.60 Å
O ×1 at 0.0789 0.0000 0.6618; neighbours 2 Si at 1.61 Å
O ×1 at 0.4924 0.5000 0.3298; neighbours 2 Si at 1.61 Å
O ×2 at 0.0009 0.2952 0.6303; neighbours 2 Si at 1.61 Å
O ×2 at 0.3704 0.2952 0.3713; neighbours 2 Si at 1.61 Å
O ×2 at 0.4208 0.2188 0.5799; neighbours 2 Si at 1.61 Å
O ×1 at 0.3391 0.0000 0.4180; neighbours 2 Si at 1.60 Å
O ×1 at 0.8376 0.5000 0.5077; neighbours 2 Si at 1.61 Å
O ×2 at 0.2072 0.7656 0.4159; neighbours 2 Si at 1.60 Å
O ×2 at 0.9985 0.5729 0.9941; neighbours 1 O at 1.21 Å
O ×2 at 0.7928 0.7652 0.5848; neighbours 2 Si at 1.60 Å
O ×2 at 0.9972 0.9270 0.9932; neighbours 1 O at 1.21 Å
O ×1 at 0.1627 0.5000 0.4928; neighbours 2 Si at 1.61 Å
O ×1 at 0.6614 0.0000 0.5828; neighbours 2 Si at 1.61 Å
O ×2 at 0.5794 0.2188 0.4207; neighbours 2 Si at 1.61 Å
O ×2 at 0.9993 0.2953 0.3703; neighbours 2 Si at 1.61 Å
O ×2 at 0.6298 0.2953 0.6293; neighbours 2 Si at 1.61 Å
O ×1 at 0.9216 0.0000 0.3390; neighbours 2 Si at 1.61 Å
O ×1 at 0.5077 0.5000 0.6709; neighbours 2 Si at 1.60 Å
O ×2 at 0.7917 0.2344 0.2076; neighbours 2 Si at 1.60 Å
O ×2 at 0.5844 0.7657 0.7920; neighbours 2 Si at 1.60 Å
O ×2 at 0.6295 0.2954 0.9996; neighbours 2 Si at 1.61 Å
O ×2 at 0.8416 0.7818 0.4214; neighbours 2 Si at 1.61 Å
O ×1 at 0.6704 0.5000 0.1631; neighbours 2 Si at 1.61 Å
O ×1 at 0.5830 0.0000 0.9221; neighbours 2 Si at 1.61 Å
O ×2 at 0.4208 0.2185 0.8420; neighbours 2 Si at 1.61 Å
Volume 329.7 Å³ per formula unit, formation energy -2.994 eV/atom

### UCoGe
Space group Pnma (No. 62), 12 atoms in the conventional cell
Cell: a = 6.821 Å, b = 4.251 Å, c = 7.081 Å
U ×4 at 0.5177 0.7500 0.7021; neighbours 6 Co at 2.76–3.15 Å, 6 Ge at 2.95–3.04 Å, 8 U at 3.48–4.73 Å
Co ×4 at 0.2010 0.2500 0.5784; neighbours 4 Ge at 2.44–2.68 Å, 6 U at 2.76–3.15 Å
Ge ×4 at 0.1911 0.7500 0.4090; neighbours 4 Co at 2.44–2.68 Å, 6 U at 2.95–3.04 Å
Volume 51.3 Å³ per formula unit, formation energy -0.533 eV/atom

### Fe2H6S3O15
Space group P2_1/c (No. 14), 104 atoms in the conventional cell
Cell: a = 11.229 Å, b = 6.287 Å, c = 16.127 Å, β = 102.64 °
Fe ×4 at 0.5191 0.7561 0.6182; neighbours 6 O at 1.93–2.05 Å
Fe ×4 at 0.8604 0.2760 0.5923; neighbours 6 O at 1.94–2.02 Å
H ×4 at 0.6938 0.7146 0.7570; neighbours 1 O at 0.97 Å
H ×4 at 0.5689 0.6596 0.7847; neighbours 1 O at 0.97 Å
H ×4 at 0.0880 0.1680 0.5881; neighbours 1 O at 0.98 Å
H ×4 at 0.0799 0.4170 0.5996; neighbours 1 O at 0.98 Å
H ×4 at 0.0176 0.2691 0.7403; neighbours 1 O at 0.98 Å
H ×4 at 0.8870 0.2156 0.7599; neighbours 1 O at 0.99 Å
S ×4 at 0.5714 0.2505 0.5905; neighbours 4 O at 1.46–1.48 Å
S ×4 at 0.8109 0.7760 0.6202; neighbours 4 O at 1.45–1.48 Å
S ×4 at 0.7655 0.2259 0.3834; neighbours 4 O at 1.45–1.50 Å
O ×4 at 0.7007 0.2831 0.6308; neighbours 1 S at 1.47 Å, 1 Fe at 2.02 Å
O ×4 at 0.5605 0.1899 0.5018; neighbours 1 S at 1.46 Å, 1 Fe at 1.97 Å
O ×4 at 0.5215 0.0788 0.6357; neighbours 1 S at 1.48 Å, 1 Fe at 2.05 Å
O ×4 at 0.5007 0.4422 0.5977; neighbours 1 S at 1.46 Å, 1 Fe at 2.00 Å
O ×4 at 0.6777 0.7665 0.5836; neighbours 1 S at 1.48 Å, 1 Fe at 1.98 Å
O ×4 at 0.8701 0.5913 0.5908; neighbours 1 S at 1.47 Å, 1 Fe at 1.99 Å
O ×4 at 0.8618 0.9624 0.5844; neighbours 1 S at 1.48 Å, 1 Fe at 1.98 Å
O ×4 at 0.8330 0.7851 0.7122; neighbours 1 S at 1.45 Å
O ×4 at 0.6323 0.2503 0.3436; neighbours 1 S at 1.50 Å, 1 Fe at 1.93 Å
O ×4 at 0.7824 0.2950 0.4729; neighbours 1 S at 1.48 Å, 1 Fe at 1.94 Å
O ×4 at 0.8332 0.3726 0.3408; neighbours 1 S at 1.46 Å
O ×4 at 0.7987 0.0058 0.3758; neighbours 1 S at 1.45 Å
O ×4 at 0.6052 0.7178 0.7401; neighbours 2 H at 0.97 Å, 1 Fe at 2.01 Å
O ×4 at 0.0326 0.2907 0.5768; neighbours 2 H at 0.98 Å, 1 Fe at 2.00 Å
O ×4 at 0.9293 0.2721 0.7170; neighbours 2 H at 0.98 Å, 1 Fe at 1.99 Å
Volume 277.7 Å³ per formula unit, formation energy -1.447 eV/atom

### BaLaMnInO6
Space group F-43m (No. 216), 40 atoms in the conventional cell
Cell: a = 8.320 Å
Ba ×4 at 0.0000 0.0000 0.0000; neighbours 12 O at 2.95 Å
La ×4 at 0.7500 0.7500 0.2500; neighbours 6 O at 2.30 Å
Mn ×4 at 0.7500 0.2500 0.2500; neighbours 6 O at 1.86 Å
In ×4 at 0.5000 0.5000 0.5000; neighbours 12 O at 2.95 Å
O ×24 at 0.7500 0.4734 0.2500; neighbours 1 Mn at 1.86 Å, 1 La at 2.30 Å, 2 Ba at 2.95 Å, 2 In at 2.95 Å
Volume 144.0 Å³ per formula unit, formation energy -2.133 eV/atom


## Crystal structure (±0.05 eV/atom)

EuZnSi
Space group P6_3/mmc (No. 194), 6 atoms in the conventional cell
Cell: a = 4.273 Å, c = 8.572 Å
Eu ×2 at 0.0000 0.0000 0.5000; neighbours 6 Zn at 3.27 Å, 6 Si at 3.27 Å, 8 Eu at 4.27 Å
Zn ×2 at 0.3333 0.6667 0.2500; neighbours 3 Si at 2.47 Å, 6 Eu at 3.27 Å
Si ×2 at 0.6667 0.3333 0.2500; neighbours 3 Zn at 2.47 Å, 6 Eu at 3.27 Å
Volume 67.8 Å³ per formula unit, formation energy -0.497 eV/atom
Same arrangement of atoms: LiBaP, BaCuP, KAuTe, SrAuAs